Lowest-energy products of mixtures of solids, 0 K (calculated)

DyI3 + PdI2: no products of lower energy found
3 CuO + 2 La → 3 Cu + La2O3   -317 ± 4 kcal/mol
YbF3 + WF6: no products of lower energy found
Tl2O + 2 Cu → 2 Tl + Cu2O   -3 ± 2 kcal/mol
CdBr2 + ZnBr2: no products of lower energy found
CeF4 + HgF2: no products of lower energy found
AcN + Zr3N4: no products of lower energy found
AlF3 + Pb: no products of lower energy found

---

2 Al2O3 + 5 Hf ⟶ 2 HfAl2 + 3 HfO2   -66 ± 7 kcal/mol
ZrSe2 + Bi: no products of lower energy found
GeS2 + Cr2S3: no products of lower energy found